Reaction energies between solids at 0 K (computed, from a machine-learned potential)

3 Na2O + MgO → Na6MgO4
Formation energies (eV): Na2O -4.29; MgO -6.26; Na6MgO4 -18.96.
ΔE = 1×(-18.96) − 3×(-4.29) − 1×(-6.26) = 0.17 ± 0.18 eV

2 AlCl3 + CaCl2 → CaAl2Cl8
Formation energies (eV): AlCl3 -7.366; CaCl2 -8.300; CaAl2Cl8 -23.132.
ΔE = 1×(-23.132) − 2×(-7.366) − 1×(-8.300) ≈ -0.10 ± 0.08 eV

4 MnO + 3 MgO → Mg3Mn4O7
Formation energies (eV): MnO -4.08; MgO -6.26; Mg3Mn4O7 -34.72.
ΔE = 1×(-34.72) − 4×(-4.08) − 3×(-6.26) = 0.38 ± 0.2 eV

CaS + MgS → CaMgS2
Formation energies (eV): CaS -4.925; MgS -3.491; CaMgS2 -8.304.
ΔE = 1×(-8.304) − 1×(-4.925) − 1×(-3.491) ≈ 0.11 ± 0.09 eV

MgSe + Tb2Se3 → MgTb2Se4
Formation energies (eV): MgSe -3.04; Tb2Se3 -10.83; MgTb2Se4 -13.70.
ΔE = 1×(-13.70) − 1×(-3.04) − 1×(-10.83) = 0.17 ± 0.2 eV

3 MnO2 + 2 Ag2O → Ag4Mn3O8
Formation energies (eV): MnO2 -5.496; Ag2O -0.361; Ag4Mn3O8 -17.963.
ΔE = 1×(-17.963) − 3×(-5.496) − 2×(-0.361) ≈ -0.75 ± 0.2 eV

5 Fe2O3 + 3 Gd2O3 → 2 Gd3Fe5O12
Formation energies (eV): Fe2O3 -8.605; Gd2O3 -19.061; Gd3Fe5O12 -51.120.
ΔE = 2×(-51.120) − 5×(-8.605) − 3×(-19.061) ≈ -2.03 ± 0.7 eV

3 Li2O + 7 Ta2O5 → 2 Li3Ta7O19
Formation energies (eV): Li2O -6.229; Ta2O5 -21.479; Li3Ta7O19 -85.609.
ΔE = 2×(-85.609) − 3×(-6.229) − 7×(-21.479) ≈ -2.18 ± 0.7 eV

La2O3 + PdO → PdLa2O4
Formation energies (eV): La2O3 -18.57; PdO -1.17; PdLa2O4 -19.87.
ΔE = 1×(-19.87) − 1×(-18.57) − 1×(-1.17) = -0.13 ± 0.12 eV

PbF4 + HgF2 → HgPbF6
Formation energies (eV): PbF4 -9.35; HgF2 -4.62; HgPbF6 -14.14.
ΔE = 1×(-14.14) − 1×(-9.35) − 1×(-4.62) = -0.17 ± 0.06 eV

* * *

7 Li2S + 2 CoS → Li14Co2S9
Formation energies (kJ/mol): Li2S -447.1; CoS -82.5; Li14Co2S9 -3254.4.
ΔE = 1×(-3254.4) − 7×(-447.1) − 2×(-82.5) ≈ 40 ± 60 kJ/mol

3 Ag2S + Na2S → 2 NaAg3S2
Formation energies (kJ/mol): Ag2S -29.8; Na2S -371.7; NaAg3S2 -258.9.
ΔE = 2×(-258.9) − 3×(-29.8) − 1×(-371.7) ≈ -57 ± 30 kJ/mol

2 WO3 + 3 Li2O → Li6W2O9
Formation energies (kJ/mol): WO3 -850.90; Li2O -600.96; Li6W2O9 -3883.23.
ΔE = 1×(-3883.23) − 2×(-850.90) − 3×(-600.96) ≈ -379 ± 30 kJ/mol

As2O3 + Au2O3 → 2 AuAsO3
Formation energies (kJ/mol): As2O3 -665.4; Au2O3 -30.8; AuAsO3 -388.7.
ΔE = 2×(-388.7) − 1×(-665.4) − 1×(-30.8) ≈ -81 ± 16 kJ/mol